# Crystal structures (calculated, ±5 kJ/mol per atom)

Pd2As
Space group Cmc2_1 (No. 36), 24 atoms in the conventional cell
Cell: a = 3.272 Å, b = 16.760 Å, c = 6.572 Å
As ×4 at 0.0000 0.7947 0.2296
As ×4 at 0.5000 0.9420 0.6982
Pd ×4 at 0.5000 0.8275 0.9578
Pd ×4 at 0.0000 0.5863 0.8270
Pd ×4 at 0.0000 0.8272 0.6071
Pd ×4 at 0.5000 0.5360 0.4945
Volume 45.1 Å³ per formula unit, formation energy −125 kJ/mol

---

PrPdAs
Space group P6/mmm (No. 191), 6 atoms in the conventional cell
Cell: a = 4.476 Å, c = 7.565 Å
Pr ×2 at 0.0000 0.0000 0.2542
As ×2 at 0.6667 0.3333 0.0000
Pd ×2 at 0.3333 0.6667 0.5000
Volume 65.6 Å³ per formula unit, formation energy −229 kJ/mol
Same arrangement of atoms: CePdAs

---

PrPdAs
Space group P6_3/mmc (No. 194), 6 atoms in the conventional cell
Cell: a = 4.333 Å, c = 7.716 Å
Pr ×2 at 0.0000 0.0000 0.5000
As ×2 at 0.6667 0.3333 0.2500
Pd ×2 at 0.6667 0.3333 0.7500
Volume 62.7 Å³ per formula unit, formation energy −396 kJ/mol
Same arrangement of atoms: YbCuSi, EuAgSb, ErCuSi, SmPdSb

---

PdAsS
Space group P2_13 (No. 198), 12 atoms in the conventional cell
Cell: a = 5.930 Å
As ×4 at 0.1132 0.1132 0.1132
Pd ×4 at 0.5005 0.9995 0.0005
S ×4 at 0.1079 0.3921 0.6079
Volume 52.1 Å³ per formula unit, formation energy −118 kJ/mol
Same arrangement of atoms: RhAsSe, PtAsP, PtAsS, IrSbS

---

Pd5SbAs
Space group Fd-3m (No. 227), 112 atoms in the conventional cell, origin choice 2
Cell: a = 12.156 Å
Sb ×16 at 0.5000 0.5000 0.5000
As ×16 at 0.5000 0.0000 0.5000
Pd ×48 at 0.3750 0.6606 0.3750
Pd ×32 at 0.2147 0.2147 0.7147
Volume 112.3 Å³ per formula unit, formation energy −297 kJ/mol

---

SmPdAs
Space group P6_3mc (No. 186), 6 atoms in the conventional cell
Cell: a = 4.306 Å, c = 7.548 Å
Sm ×2 at 0.0000 0.0000 0.4992
As ×2 at 0.6667 0.3333 0.2601
Pd ×2 at 0.3333 0.6667 0.2401
Volume 60.6 Å³ per formula unit, formation energy −388 kJ/mol
Same arrangement of atoms: LaAgGe, CeAuGe